Relaxed crystal structures (calculated, ±1.5 kcal/mol per atom)

Tl2MgTi2P2S10
Space group P1 (No. 1), 17 atoms in the conventional cell
Cell: a = 6.443 Å, b = 6.946 Å, c = 9.679 Å, α = 110.45 °, β = 103.74 °, γ = 90.17 °
Mg ×1 at 0.9995 0.6537 0.0004; neighbours 4 S at 2.42–2.50 Å
Ti ×1 at 0.4998 0.2844 0.0013; neighbours 6 S at 2.39–2.61 Å
Ti ×1 at 0.4993 0.7070 0.0010; neighbours 6 S at 2.38–2.64 Å
Tl ×1 at 0.7277 0.7171 0.4788; neighbours 7 S at 3.18–3.56 Å
Tl ×1 at 0.2731 0.2461 0.5231; neighbours 8 S at 3.17–3.62 Å
P ×1 at 0.2884 0.8674 0.7271; neighbours 4 S at 1.98–2.09 Å
P ×1 at 0.7112 0.1348 0.2753; neighbours 4 S at 1.98–2.09 Å
S ×1 at 0.1631 0.6391 0.7876; neighbours 1 P at 2.09 Å, 1 Mg at 2.50 Å, 1 Ti at 2.52 Å, 1 Tl at 3.24 Å
S ×1 at 0.3251 0.5636 0.1390; neighbours 2 Ti at 2.38 Å, 1 Mg at 2.42 Å, 1 Tl at 3.49 Å
S ×1 at 0.3940 0.0731 0.1544; neighbours 1 P at 2.06 Å, 2 Ti at 2.61–2.64 Å, 1 Tl at 3.62 Å
S ×1 at 0.6055 0.9244 0.8482; neighbours 1 P at 2.06 Å, 2 Ti at 2.61–2.64 Å
S ×1 at 0.1563 0.1366 0.8071; neighbours 1 P at 2.03 Å, 1 Ti at 2.48 Å, 1 Tl at 3.34 Å
S ×1 at 0.7556 0.2385 0.4997; neighbours 1 P at 1.98 Å, 4 Tl at 3.17–3.56 Å
S ×1 at 0.6728 0.4292 0.8623; neighbours 2 Ti at 2.39 Å, 1 Mg at 2.42 Å, 1 Tl at 3.47 Å
S ×1 at 0.2449 0.7551 0.5027; neighbours 1 P at 1.98 Å, 4 Tl at 3.18–3.61 Å
S ×1 at 0.8354 0.8478 0.2125; neighbours 1 P at 2.09 Å, 1 Mg at 2.50 Å, 1 Ti at 2.51 Å, 1 Tl at 3.23 Å
S ×1 at 0.8433 0.3286 0.1967; neighbours 1 P at 2.03 Å, 1 Ti at 2.48 Å, 1 Tl at 3.33 Å
Volume 392.5 Å³ per formula unit, formation energy -327 kcal/mol

MgSiP2
Space group Fm-3m (No. 225), 16 atoms in the conventional cell
Cell: a = 6.336 Å
Mg ×4 at 0.5000 0.5000 0.5000; neighbours 8 P at 2.74 Å
Si ×4 at 0.0000 0.0000 0.0000
P ×8 at 0.7500 0.7500 0.2500; neighbours 4 Mg at 2.74 Å
Volume 63.6 Å³ per formula unit, formation energy 28 kcal/mol

Mg2ZnP2
Space group P3m1 (No. 156), 5 atoms in the conventional cell
Cell: a = 4.016 Å, c = 6.504 Å
Mg ×1 at 0.6667 0.3333 0.6344; neighbours 4 P at 2.48–2.56 Å, 3 Zn at 2.92 Å, 3 Mg at 3.30 Å
Mg ×1 at 0.0000 0.0000 0.9950; neighbours 6 P at 2.75–2.82 Å, 3 Mg at 3.30 Å
Zn ×1 at 0.3333 0.6667 0.3623; neighbours 4 P at 2.45–2.64 Å, 3 Mg at 2.92 Å
P ×1 at 0.3333 0.6667 0.7676; neighbours 6 Mg at 2.48–2.75 Å, 1 Zn at 2.64 Å
P ×1 at 0.6667 0.3333 0.2407; neighbours 3 Zn at 2.45 Å, 4 Mg at 2.56–2.82 Å
Volume 90.9 Å³ per formula unit, formation energy -74 kcal/mol

Mg3Pa
Space group P6_3/mmc (No. 194), 8 atoms in the conventional cell
Cell: a = 6.585 Å, c = 5.088 Å
Mg ×6 at 0.3264 0.1632 0.7500; neighbours 8 Mg at 3.15–3.36 Å, 4 Pa at 3.20–3.29 Å
Pa ×2 at 0.3333 0.6667 0.7500; neighbours 12 Mg at 3.20–3.29 Å, 6 Pa at 4.57 Å
Volume 95.5 Å³ per formula unit, formation energy 20 kcal/mol

Mg3Pa
Space group Fm-3m (No. 225), 16 atoms in the conventional cell
Cell: a = 7.224 Å
Mg ×8 at 0.2500 0.7500 0.7500; neighbours 4 Mg at 3.13 Å, 4 Pa at 3.13 Å
Mg ×4 at 0.0000 0.0000 0.5000; neighbours 8 Mg at 3.13 Å, 6 Pa at 3.61 Å
Pa ×4 at 0.0000 0.0000 0.0000; neighbours 14 Mg at 3.13–3.61 Å
Volume 94.3 Å³ per formula unit, formation energy 23 kcal/mol

MgPaRu2
Space group Fm-3m (No. 225), 16 atoms in the conventional cell
Cell: a = 6.530 Å
Mg ×4 at 0.0000 0.0000 0.0000; neighbours 8 Ru at 2.83 Å, 6 Pa at 3.26 Å
Pa ×4 at 0.0000 0.0000 0.5000; neighbours 8 Ru at 2.83 Å, 6 Mg at 3.26 Å, 12 Pa at 4.62 Å
Ru ×8 at 0.7500 0.2500 0.2500; neighbours 4 Pa at 2.83 Å, 4 Mg at 2.83 Å, 6 Ru at 3.26 Å
Volume 69.6 Å³ per formula unit, formation energy -34 kcal/mol